Relaxed crystal structures (calculated, machine-learned potential, ±0.03 eV/atom)

### Pb7Fe7F34
Space group C2/m (No. 12), 96 atoms in the conventional cell
Cell: a = 16.254 Å, b = 11.102 Å, c = 7.675 Å, β = 103.10 °
Fe ×2 at 0.0000 0.5000 0.0000; neighbours 6 F at 1.94–1.96 Å
Fe ×4 at 0.6611 0.5000 0.0340; neighbours 6 F at 1.88–2.04 Å
Fe ×8 at 0.1050 0.7550 0.3013; neighbours 6 F at 1.88–1.98 Å
Pb ×2 at 0.0000 0.0000 0.5000; neighbours 10 F at 2.46–2.83 Å
Pb ×4 at 0.7587 0.5000 0.5932; neighbours 7 F at 2.43–2.74 Å
Pb ×8 at 0.1515 0.6948 0.7903; neighbours 7 F at 2.41–2.82 Å
F ×8 at 0.3663 0.3754 0.5100; neighbours 1 Fe at 1.95 Å, 2 Pb at 2.44–2.59 Å
F ×8 at 0.8742 0.3699 0.5176; neighbours 1 Fe at 1.94 Å, 2 Pb at 2.41–2.54 Å
F ×8 at 0.7776 0.2639 0.6976; neighbours 1 Fe at 1.92 Å, 2 Pb at 2.44–2.74 Å
F ×8 at 0.0084 0.7807 0.6905; neighbours 1 Fe at 1.88 Å, 2 Pb at 2.47–2.83 Å
F ×8 at 0.9229 0.3732 0.8821; neighbours 2 Fe at 1.96–1.98 Å
F ×8 at 0.9042 0.1241 0.8832; neighbours 2 Fe at 1.93 Å
F ×8 at 0.7318 0.3766 0.9653; neighbours 1 Fe at 1.94 Å, 2 Pb at 2.48–2.60 Å
F ×4 at 0.2521 0.5000 0.7281; neighbours 1 Fe at 2.04 Å, 3 Pb at 2.43–2.82 Å
F ×4 at 0.5975 0.5000 0.7962; neighbours 1 Fe at 1.88 Å, 1 Pb at 2.46 Å
F ×4 at 0.0681 0.5000 0.8229; neighbours 1 Fe at 1.94 Å, 2 Pb at 2.60 Å
Volume 674.4 Å³ per formula unit, formation energy −2.487 eV/atom

### V4O3F9
Space group P1 (No. 1), 16 atoms in the conventional cell
Cell: a = 5.101 Å, b = 5.318 Å, c = 7.338 Å, α = 86.63 °, β = 89.76 °, γ = 89.78 °
V ×1 at 0.5087 0.5115 0.5010; neighbours 5 F at 1.90–1.94 Å, 1 O at 2.02 Å
V ×1 at 0.4706 0.4560 0.0083; neighbours 2 O at 1.60–2.19 Å, 4 F at 1.93 Å
V ×1 at 0.0221 0.0351 0.4929; neighbours 1 O at 1.63 Å, 5 F at 1.93–2.02 Å
V ×1 at 0.9570 0.9670 0.9916; neighbours 2 O at 1.60–2.22 Å, 4 F at 1.92 Å
O ×1 at 0.7097 0.7943 0.9538; neighbours 2 V at 1.60–2.19 Å
O ×1 at 0.2970 0.2086 0.0472; neighbours 2 V at 1.60–2.22 Å
O ×1 at 0.2000 0.2864 0.4582; neighbours 2 V at 1.63–2.02 Å
F ×1 at 0.8925 0.0096 0.2484; neighbours 2 V at 1.93 Å
F ×1 at 0.8116 0.7185 0.5468; neighbours 2 V at 1.94–2.02 Å
F ×1 at 0.7977 0.2960 0.9443; neighbours 2 V at 1.94 Å
F ×1 at 0.7016 0.2063 0.5555; neighbours 2 V at 1.92–1.94 Å
F ×1 at 0.6107 0.4957 0.2502; neighbours 2 V at 1.92–1.94 Å
F ×1 at 0.4001 0.5130 0.7507; neighbours 2 V at 1.91–1.93 Å
F ×1 at 0.3043 0.8037 0.4410; neighbours 2 V at 1.90–1.94 Å
F ×1 at 0.2083 0.7057 0.0594; neighbours 2 V at 1.93 Å
F ×1 at 0.1082 0.9925 0.7505; neighbours 2 V at 1.92–1.94 Å
Volume 198.7 Å³ per formula unit, formation energy −2.938 eV/atom

* * *

Relaxed crystal structure (±0.03 eV per atom)

Pb2TeS
Space group R-3m (No. 166), 12 atoms in the conventional cell
Cell: a = 4.354 Å, c = 21.317 Å
Te ×3 at 0.0000 0.0000 0.5000; neighbours 6 Pb at 3.19 Å
Pb ×6 at 0.3333 0.6667 0.4082; neighbours 3 S at 2.98 Å, 3 Te at 3.19 Å
S ×3 at 0.6667 0.3333 0.3333; neighbours 6 Pb at 2.98 Å
Volume 116.7 Å³ per formula unit, formation energy -1.60 eV per formula unit
Same arrangement of atoms: CrTiN2, NaRhO2, RbKCl2, CaHfN2